## Lowest-energy products of mixtures of solids, 0 K (calculated)

CeSe2 + 2 Ba -> Ce + 2 BaSe
Formation energies (eV): CeSe2 -5.895; Ba 0.000; Ce 0.000; BaSe -4.789.
ΔE = 1×(0.000) + 2×(-4.789) − 1×(-5.895) − 2×(0.000) ≈ -3.68 ± 0.19 eV

Nd2O3 + U: no products of lower energy found

As2S3 + OsS2: no products of lower energy found

CaS + Nd: no products of lower energy found

NdI3 + CaI2: no products of lower energy found

AuBr3 + CaBr2: no products of lower energy found

ErF3 + ThF4: no products of lower energy found

PmN + Sm -> Pm + SmN
Formation energies (eV): PmN -3.303; Sm 0.000; Pm 0.000; SmN -3.307.
ΔE = 1×(0.000) + 1×(-3.307) − 1×(-3.303) − 1×(0.000) ≈ 0.00 ± 0.3 eV

* * *

## Crystal structures (±0.03 eV/atom)

### CeSe2
Space group C2 (No. 5), 24 atoms in the conventional cell
Cell: a = 7.846 Å, b = 7.600 Å, c = 10.856 Å, β = 90.64 °
Ce ×4 at 0.7433 0.4655 0.3963
Ce ×4 at 0.2758 0.5005 0.0958
Se ×4 at 0.8717 0.3470 0.6624
Se ×4 at 0.8934 0.8380 0.8533
Se ×4 at 0.6166 0.6035 0.6461
Se ×2 at 0.0000 0.7142 0.5000
Se ×2 at 0.0000 0.2806 0.0000
Volume 80.9 Å³ per formula unit, formation energy -1.811 eV/atom

### Re2Cl5O4
Space group P1 (No. 1), 11 atoms in the conventional cell
Cell: a = 5.582 Å, b = 5.933 Å, c = 7.745 Å, α = 69.64 °, β = 79.88 °, γ = 84.67 °
Re ×1 at 0.3646 0.4625 0.5634
Re ×1 at 0.0130 0.9966 0.0014
Cl ×1 at 0.9446 0.9661 0.7265
Cl ×1 at 0.1858 0.1125 0.2021
Cl ×1 at 0.3361 0.7340 0.9937
Cl ×1 at 0.7992 0.3565 0.9266
Cl ×1 at 0.6097 0.2930 0.3857
O ×1 at 0.3095 0.2615 0.7879
O ×1 at 0.8019 0.8177 0.1506
O ×1 at 0.0987 0.5469 0.4785
O ×1 at 0.4949 0.7091 0.5627
Volume 236.6 Å³ per formula unit, formation energy -1.077 eV/atom

### MgNi2P2O8
Space group Amm2 (No. 38), 26 atoms in the conventional cell
Cell: a = 6.209 Å, b = 5.322 Å, c = 8.079 Å
Mg ×2 at 0.0000 0.5000 0.1780
Ni ×4 at 0.2650 0.5000 0.5060
P ×2 at 0.5000 0.5000 0.1458
P ×2 at 0.0000 0.5000 0.8460
O ×4 at 0.2005 0.5000 0.7443
O ×4 at 0.5000 0.7369 0.0370
O ×4 at 0.0000 0.2689 0.9700
O ×4 at 0.2968 0.5000 0.2548
Volume 133.5 Å³ per formula unit, formation energy -2.285 eV/atom

* * *

## Polymorphs of Ce2SeO2 (±7 meV/atom)

1) I4/mmm, 97.0 Å³ per formula unit, relative energy 20 meV/atom
   Ce: 4 O at 2.32 Å, 4 Se at 3.37 Å
   Se: 8 Ce at 3.37 Å
   O: 4 Ce at 2.32 Å
2) P-3m1, 97.8 Å³ per formula unit, relative energy 0 meV/atom
   Ce: 4 O at 2.38–2.39 Å, 3 Se at 3.07 Å
   Se: 6 Ce at 3.07 Å
   O: 4 Ce at 2.38–2.39 Å